## Relaxed crystal structure (computed, ±0.03 eV/atom)

### K10PbHf3Mo12O48
Space group P1 (No. 1), 74 atoms in the conventional cell
Cell: a = 9.454 Å, b = 9.479 Å, c = 14.108 Å, α = 87.54 °, β = 85.65 °, γ = 63.98 °
K: neighbours 5 to 11 O at 2.49–3.52 Å
Hf: neighbours 6 to 7 O at 1.83–2.77 Å
Mo: neighbours 4 to 7 O at 1.69–2.65 Å, 0 to 1 Pb at 2.76 Å
Pb: neighbours 1 Mo at 2.76 Å, 3 O at 2.94–2.99 Å
O: neighbours 0 to 2 Mo at 1.69–2.65 Å, 0 to 1 Hf at 1.83–2.77 Å, 1 to 4 K at 2.49–3.52 Å, 0 to 1 O at 1.47–1.50 Å, 0 to 1 Pb at 2.94–2.99 Å
Volume 1132.8 Å³ per formula unit, formation energy -1.806 eV/atom